## Relaxed crystal structures (computed, ±1.2 kcal/mol per atom)

Y5Si3N9
Space group Cmce (No. 64), 136 atoms in the conventional cell
Cell: a = 10.205 Å, b = 10.874 Å, c = 15.266 Å
Y ×8 at 0.5000 0.9965 0.3293
Y ×16 at 0.7089 0.2614 0.3696
Y ×8 at 0.5000 0.0098 0.1085
Y ×8 at 0.2973 0.0000 0.5000
Si ×8 at 0.5000 0.2566 0.5155
Si ×8 at 0.5000 0.7384 0.2761
Si ×8 at 0.7500 0.0367 0.2500
N ×8 at 0.5000 0.8525 0.2002
N ×8 at 0.5000 0.7958 0.3794
N ×8 at 0.5000 0.1339 0.4432
N ×16 at 0.3732 0.1410 0.2370
N ×16 at 0.2697 0.9640 0.3486
N ×16 at 0.6355 0.3551 0.5032
Volume 211.7 Å³ per formula unit, formation energy -620 kcal/mol

CsSnBr3
Space group P2_1 (No. 4), 20 atoms in the conventional cell
Cell: a = 8.387 Å, b = 7.799 Å, c = 11.576 Å, β = 90.00 °
Cs ×2 at 0.1787 0.4803 0.2513
Cs ×2 at 0.6872 0.0288 0.2489
Sn ×2 at 0.7510 0.5039 0.5025
Sn ×2 at 0.2488 0.0096 0.0013
Br ×2 at 0.7402 0.4406 0.7382
Br ×2 at 0.9677 0.1903 0.0330
Br ×2 at 0.5661 0.8010 0.9666
Br ×2 at 0.0325 0.6859 0.5327
Br ×2 at 0.4339 0.2967 0.4690
Br ×2 at 0.2463 0.0630 0.7628
Volume 189.3 Å³ per formula unit, formation energy -157 kcal/mol

CsZn2HP2O8
Space group Cmc2_1 (No. 36), 56 atoms in the conventional cell
Cell: a = 6.553 Å, b = 15.896 Å, c = 7.769 Å
Cs ×4 at 0.0000 0.7522 0.4920
Zn ×8 at 0.2537 0.0191 0.7533
P ×4 at 0.0000 0.1052 0.4592
P ×4 at 0.5000 0.8905 0.5479
H ×4 at 0.0000 0.2407 0.4777
O ×4 at 0.0000 0.0447 0.3014
O ×4 at 0.5000 0.9537 0.7051
O ×8 at 0.8056 0.0929 0.5616
O ×8 at 0.3056 0.9079 0.4450
O ×4 at 0.0000 0.1954 0.3808
O ×4 at 0.5000 0.8014 0.6163
Volume 202.3 Å³ per formula unit, formation energy -741 kcal/mol

La3AuI3
Space group I4_132 (No. 214), 56 atoms in the conventional cell
Cell: a = 12.613 Å
La ×24 at 0.1250 0.1114 0.3614
Au ×8 at 0.6250 0.6250 0.6250
I ×24 at 0.1250 0.6134 0.6366
Volume 250.8 Å³ per formula unit, formation energy -206 kcal/mol
Same arrangement of atoms: Pr3IrI3, La3OsI3, La3RuBr3, Pr3PtI3

NiIn
Space group P6/mmm (No. 191), 6 atoms in the conventional cell
Cell: a = 5.207 Å, c = 4.306 Å
In ×2 at 0.6667 0.3333 0.5000
In ×1 at 0.0000 0.0000 0.0000
Ni ×3 at 0.0000 0.5000 0.0000
Volume 33.7 Å³ per formula unit, formation energy -11 kcal/mol
Same arrangement of atoms: FeSn, FeGe, CoSn, RhPb

Li2Mn3P4O16
Space group P1 (No. 1), 50 atoms in the conventional cell
Cell: a = 7.424 Å, b = 7.484 Å, c = 10.665 Å, α = 105.74 °, β = 105.81 °, γ = 101.47 °
Li ×1 at 0.5400 0.7848 0.2723
Li ×1 at 0.7786 0.2482 0.0126
Li ×1 at 0.3091 0.5567 0.4313
Li ×1 at 0.0301 0.2404 0.2575
Mn ×1 at 0.0136 0.7574 0.2278
Mn ×1 at 0.9574 0.7007 0.7232
Mn ×1 at 0.5116 0.2585 0.2278
Mn ×1 at 0.4885 0.7408 0.7880
Mn ×1 at 0.4530 0.1973 0.7213
Mn ×1 at 0.9953 0.2410 0.7827
P ×1 at 0.7086 0.9513 0.0953
P ×1 at 0.8893 0.6304 0.4036
P ×1 at 0.6357 0.8758 0.5985
P ×1 at 0.2134 0.4624 0.0920
P ×1 at 0.7776 0.5334 0.9113
P ×1 at 0.3879 0.1320 0.4039
P ×1 at 0.1309 0.3730 0.5921
P ×1 at 0.2768 0.0326 0.9139
O ×1 at 0.9248 0.9509 0.1613
O ×1 at 0.8220 0.5628 0.0662
O ×1 at 0.5563 0.8028 0.1043
O ×1 at 0.8339 0.7734 0.3287
O ×1 at 0.5209 0.7673 0.4483
O ×1 at 0.4977 0.9392 0.6791
O ×1 at 0.9933 0.4347 0.6725
O ×1 at 0.7034 0.7346 0.6731
O ×1 at 0.7181 0.4583 0.3746
O ×1 at 0.2138 0.9628 0.3751
O ×1 at 0.9297 0.6752 0.8881
O ×1 at 0.6823 0.9366 0.9418
O ×1 at 0.7122 0.1704 0.1610
O ×1 at 0.2134 0.6749 0.1648
O ×1 at 0.4249 0.4559 0.1648
O ×1 at 0.3215 0.0702 0.0687
O ×1 at 0.2637 0.8206 0.8359
O ×1 at 0.7667 0.3175 0.8414
O ×1 at 0.5672 0.5317 0.8406
O ×1 at 0.0566 0.3130 0.1027
O ×1 at 0.3048 0.5517 0.6228
O ×1 at 0.8041 0.0484 0.6230
O ×1 at 0.3365 0.2855 0.3355
O ×1 at 0.0437 0.5831 0.3347
O ×1 at 0.5318 0.0804 0.3285
O ×1 at 0.4897 0.2289 0.5602
O ×1 at 0.9891 0.7298 0.5599
O ×1 at 0.0375 0.2832 0.4403
O ×1 at 0.2014 0.2342 0.6677
O ×1 at 0.4321 0.1759 0.8906
O ×1 at 0.1845 0.4343 0.9380
O ×1 at 0.0676 0.0362 0.8433
Volume 262.2 Å³ per formula unit, formation energy -1347 kcal/mol

Ca2MgCd
Space group P4/mmm (No. 123), 4 atoms in the conventional cell
Cell: a = 5.478 Å, c = 3.891 Å
Ca ×2 at 0.5000 0.0000 0.5000
Mg ×1 at 0.0000 0.0000 0.0000
Cd ×1 at 0.5000 0.5000 0.0000
Volume 116.8 Å³ per formula unit, formation energy -16 kcal/mol
Same arrangement of atoms: NaBa2In, Ca2PtHg, BeY2Pd, Y2PdCu

TiTe
Space group P6_3/mmc (No. 194), 4 atoms in the conventional cell
Cell: a = 3.640 Å, c = 7.542 Å
Ti ×2 at 0.3333 0.6667 0.2500
Te ×2 at 0.0000 0.0000 0.0000
Volume 43.3 Å³ per formula unit, formation energy -24 kcal/mol
Same arrangement of atoms: PtPb, ZrTe, TiO, NiBi